Mixtures of solids and their lowest-energy products at 0 K (computed, machine-learned potential)

LiBr + Hg: no products of lower energy found
AsF3 + MnF2: no products of lower energy found
CdF2 + XeF2: no products of lower energy found
Ho2S3 + CdS: no products of lower energy found
Dy2S3 + TiS2: no products of lower energy found
RhBr3 + EuBr3: no products of lower energy found